Crystal structures (computed, ±5 kJ/mol per atom)

### Ca9LaTi10O30
Space group P1 (No. 1), 100 atoms in the conventional cell
Cell: a = 7.651 Å, b = 9.342 Å, c = 17.100 Å, α = 89.81 °, β = 89.39 °, γ = 66.14 °
Ca: neighbours 10 O at 2.33–3.10 Å
La: neighbours 12 O at 2.38–3.21 Å
Ti: neighbours 6 O at 1.90–2.01 Å
O: neighbours 2 Ti at 1.90–2.01 Å, 0 to 1 La at 2.38–3.21 Å, 2 to 4 Ca at 2.33–3.10 Å
Volume 558.8 Å³ per formula unit, formation energy -16725 kJ/mol

### CaLa2VO6
Space group P-1 (No. 2), 10 atoms in the conventional cell
Cell: a = 5.558 Å, b = 5.578 Å, c = 5.705 Å, α = 62.17 °, β = 61.87 °, γ = 63.06 °
Ca ×1; neighbours 6 O at 2.24–2.26 Å
La ×2; neighbours 9 O at 2.36–3.17 Å
V ×1; neighbours 6 O at 1.87–1.97 Å
O ×2; neighbours 1 V at 1.87 Å, 1 Ca at 2.26 Å, 3 La at 2.41–3.17 Å
O ×2; neighbours 1 V at 1.97 Å, 1 Ca at 2.24 Å, 3 La at 2.36–3.00 Å
O ×2; neighbours 1 V at 1.97 Å, 1 Ca at 2.26 Å, 3 La at 2.36–2.97 Å
Volume 131.7 Å³ per formula unit, formation energy -3206 kJ/mol

### CaLaPb2
Space group I4/mmm (No. 139), 8 atoms in the conventional cell
Cell: a = 5.200 Å, c = 8.849 Å
Ca ×2; neighbours 8 Pb at 3.41 Å, 6 La at 3.68–4.42 Å
La ×2; neighbours 8 Pb at 3.41 Å, 6 Ca at 3.68–4.42 Å
Pb ×4; neighbours 4 Ca at 3.41 Å, 4 La at 3.41 Å
Volume 119.7 Å³ per formula unit, formation energy -249 kJ/mol

### CaLaPd2
Space group Amm2 (No. 38), 8 atoms in the conventional cell
Cell: a = 4.476 Å, b = 3.952 Å, c = 10.884 Å
Ca ×2; neighbours 7 Pd at 3.05–3.10 Å, 6 La at 3.75–3.85 Å, 2 Ca at 3.95 Å
La ×2; neighbours 7 Pd at 3.04–3.11 Å, 6 Ca at 3.75–3.85 Å, 4 La at 3.95–4.48 Å
Pd ×2; neighbours 2 Pd at 2.86 Å, 4 La at 3.05 Å, 3 Ca at 3.05–3.10 Å
Pd ×2; neighbours 2 Pd at 2.86 Å, 3 La at 3.04–3.11 Å, 4 Ca at 3.05 Å
Volume 96.2 Å³ per formula unit, formation energy -281 kJ/mol

### CaLaRh2
Space group P4/mmm (No. 123), 4 atoms in the conventional cell
Cell: a = 4.818 Å, c = 3.613 Å
Ca ×1; neighbours 8 Rh at 3.01 Å, 4 La at 3.41 Å, 2 Ca at 3.61 Å
La ×1; neighbours 8 Rh at 3.01 Å, 4 Ca at 3.41 Å, 6 La at 3.61–4.82 Å
Rh ×2; neighbours 4 La at 3.01 Å, 4 Ca at 3.01 Å, 4 Rh at 3.41 Å
Volume 83.9 Å³ per formula unit, formation energy -158 kJ/mol

### CaLa2S4
Space group I-42d (No. 122), 28 atoms in the conventional cell
Cell: a = 8.606 Å, c = 8.684 Å
Ca ×4; neighbours 8 S at 2.87–3.11 Å
La ×8; neighbours 8 S at 2.89–3.12 Å
S ×16; neighbours 2 Ca at 2.87–3.11 Å, 4 La at 2.89–3.12 Å
Volume 160.8 Å³ per formula unit, formation energy -1672 kJ/mol
Same arrangement of atoms: YbTb2S4, SrSm2S4, SrEr2S4, CaGd2S4

### Li2Ca
Space group Fd-3m (No. 227), 24 atoms in the conventional cell
Cell: a = 8.750 Å
Li ×16; neighbours 6 Li at 3.09 Å, 6 Ca at 3.63 Å
Ca ×8; neighbours 12 Li at 3.63 Å, 4 Ca at 3.79 Å
Volume 83.7 Å³ per formula unit, formation energy -7 kJ/mol
Same arrangement of atoms: HfZn2, HoPt2, NpCo2, TaCo2

### LiCaMg14
Space group P-6m2 (No. 187), 16 atoms in the conventional cell
Cell: a = 6.497 Å, c = 10.349 Å
Li ×1; neighbours 12 Mg at 3.12–3.25 Å
Ca ×1; neighbours 12 Mg at 3.25–3.28 Å
Mg ×3; neighbours 10 Mg at 3.15–3.34 Å, 2 Ca at 3.25 Å
Mg ×3; neighbours 10 Mg at 3.12–3.28 Å, 2 Li at 3.25 Å
Mg ×6; neighbours 10 Mg at 3.12–3.26 Å, 1 Li at 3.12 Å, 1 Ca at 3.28 Å
Mg ×2; neighbours 12 Mg at 3.18–3.25 Å
Volume 378.3 Å³ per formula unit, formation energy 9 kJ/mol
Same arrangement of atoms: Mg14HfZn, Mg14YZr, Mg14VNi, Mg14SnBi